## Relaxed crystal structures (computed, machine-learned potential, ±0.7 kcal/mol per atom)

### Li9Co5Mn2O16
Space group Pm (No. 6), 32 atoms in the conventional cell
Cell: a = 9.472 Å, b = 2.827 Å, c = 10.059 Å, β = 100.89 °
Li ×1 at 0.9966 0.0000 0.7152
Li ×1 at 0.9884 0.0000 0.2779
Li ×1 at 0.7595 0.5000 0.6067
Li ×1 at 0.7422 0.5000 0.1388
Li ×1 at 0.5017 0.0000 0.4957
Li ×1 at 0.5016 0.0000 0.0110
Li ×1 at 0.2506 0.5000 0.8660
Li ×1 at 0.2434 0.5000 0.3660
Li ×1 at 0.9801 0.5000 0.4982
Mn ×1 at 0.0037 0.5000 0.0016
Mn ×1 at 0.5043 0.5000 0.7565
Co ×1 at 0.7557 0.0000 0.8801
Co ×1 at 0.7486 0.0000 0.3755
Co ×1 at 0.4986 0.5000 0.2490
Co ×1 at 0.2285 0.0000 0.6032
Co ×1 at 0.2519 0.0000 0.1250
O ×1 at 0.1199 0.0000 0.9521
O ×1 at 0.1380 0.0000 0.4349
O ×1 at 0.8735 0.5000 0.8328
O ×1 at 0.8577 0.5000 0.3158
O ×1 at 0.6249 0.0000 0.7108
O ×1 at 0.6139 0.0000 0.1980
O ×1 at 0.3672 0.5000 0.0758
O ×1 at 0.3911 0.5000 0.5883
O ×1 at 0.8614 0.0000 0.5498
O ×1 at 0.8870 0.0000 0.0514
O ×1 at 0.6239 0.5000 0.4198
O ×1 at 0.6402 0.5000 0.9306
O ×1 at 0.3794 0.0000 0.2946
O ×1 at 0.3997 0.0000 0.8180
O ×1 at 0.1356 0.5000 0.6900
O ×1 at 0.1314 0.5000 0.1706
Volume 264.5 Å³ per formula unit, formation energy −1362 kcal/mol

### Li3CoMn2O6
Space group P-1 (No. 2), 24 atoms in the conventional cell
Cell: a = 2.909 Å, b = 6.447 Å, c = 11.847 Å, α = 102.58 °, β = 92.60 °, γ = 102.61 °
Li ×2 at 0.0188 0.5087 0.7535
Li ×2 at 0.6532 0.8339 0.9291
Li ×2 at 0.6402 0.8231 0.4104
Mn ×2 at 0.6528 0.8255 0.1657
Mn ×2 at 0.6979 0.8371 0.6631
Co ×1 at 0.0000 0.5000 0.5000
Co ×1 at 0.0000 0.5000 0.0000
O ×2 at 0.1825 0.8429 0.5563
O ×2 at 0.1977 0.8415 0.0513
O ×2 at 0.8779 0.1509 0.7065
O ×2 at 0.7831 0.1524 0.2268
O ×2 at 0.4921 0.4853 0.8730
O ×2 at 0.4625 0.4701 0.3745
Volume 105.3 Å³ per formula unit, formation energy −555 kcal/mol